# Crystal structures of MgCo3NiO8 (computed, ±8 kJ/mol)

A) C2/m, 124.2 Å³ per formula unit, energy above the lowest 42.1 kJ/mol
   Mg: 6 O at 2.06 Å
   Co: 6 O at 1.88–1.91 Å
   Ni: 6 O at 1.87–1.90 Å
   O: 0 to 1 Ni at 1.87–1.90 Å, 2 to 3 Co at 1.88–1.91 Å, 0 to 1 Mg at 2.06 Å
B) R3m, 128.1 Å³ per formula unit, energy above the lowest 0.0 kJ/mol
   Mg: 4 O at 1.92 Å
   Co: 6 O at 1.85–1.91 Å
   Ni: 6 O at 1.86–1.91 Å
   O: 0 to 1 Ni at 1.86–1.91 Å, 2 to 3 Co at 1.85–1.91 Å, 0 to 1 Mg at 1.92 Å
C) R3m, 139.7 Å³ per formula unit, energy above the lowest 79.1 kJ/mol
   Mg: 4 O at 1.90–2.05 Å
   Co: 6 O at 1.83–1.92 Å
   Ni: 6 O at 1.86–1.89 Å
   O: 0 to 1 Ni at 1.86–1.89 Å, 2 to 3 Co at 1.83–1.92 Å, 0 to 1 Mg at 1.90–2.05 Å
D) Cm, 130.2 Å³ per formula unit, energy above the lowest 26.4 kJ/mol
   Mg: 6 O at 2.09–2.12 Å
   Co: 6 O at 1.82–1.91 Å
   Ni: 6 O at 1.84–1.88 Å
   O: 0 to 1 Ni at 1.84–1.88 Å, 2 to 3 Co at 1.82–1.91 Å, 0 to 1 Mg at 2.09–2.12 Å
E) R-3m, 129.7 Å³ per formula unit, energy above the lowest 68.7 kJ/mol
   Mg: 6 O at 2.12 Å
   Co: 6 O at 1.86–1.88 Å
   Ni: 6 O at 1.92 Å
   O: 2 to 3 Co at 1.86–1.88 Å, 0 to 1 Ni at 1.92 Å, 0 to 1 Mg at 2.12 Å
F) R-3m, 125.0 Å³ per formula unit, energy above the lowest 88.8 kJ/mol
   Mg: 6 O at 2.07 Å
   Co: 6 O at 1.88 Å
   Ni: 6 O at 1.91 Å
   O: 2 to 3 Co at 1.88 Å, 0 to 1 Ni at 1.91 Å, 0 to 1 Mg at 2.07 Å
G) C2/m, 128.5 Å³ per formula unit, energy above the lowest 24.1 kJ/mol
   Mg: 6 O at 2.11 Å
   Co: 6 O at 1.86–1.92 Å
   Ni: 6 O at 1.86 Å
   O: 2 to 3 Co at 1.86–1.92 Å, 0 to 1 Ni at 1.86 Å, 0 to 1 Mg at 2.11 Å

---

# Relaxed crystal structures (±0.05 eV/atom)

Co2NiO6
Space group Cmce (No. 64), 36 atoms in the conventional cell
Cell: a = 8.410 Å, b = 4.835 Å, c = 8.772 Å
Co ×8 at 0.6666 0.5000 0.5000; neighbours 6 O at 1.86 Å
Ni ×4 at 0.0000 0.5000 0.5000; neighbours 6 O at 1.87 Å
O ×8 at 0.5000 0.1661 0.1066; neighbours 1 Ni at 1.87 Å, 2 Co at 1.87 Å
O ×16 at 0.6667 0.1665 0.3933; neighbours 2 Co at 1.86 Å, 1 Ni at 1.87 Å
Volume 89.2 Å³ per formula unit, formation energy -0.861 eV/atom

---

Cr22Mo3Ni50
Space group P1 (No. 1), 75 atoms in the conventional cell
Cell: a = 6.135 Å, b = 11.538 Å, c = 11.898 Å, α = 89.09 °, β = 80.47 °, γ = 88.92 °
Cr: neighbours 0 to 2 Cr at 2.43–2.50 Å, 10 Ni at 2.45–2.56 Å, 0 to 2 Mo at 2.49–3.60 Å
Ni: neighbours 2 to 5 Cr at 2.45–2.56 Å, 7 Ni at 2.46–2.57 Å, 0 to 3 Mo at 2.50–2.56 Å
Mo: neighbours 10 Ni at 2.50–2.56 Å, 3 to 4 Cr at 2.49–3.60 Å, 0 to 1 Mo at 3.61 Å
Volume 830.4 Å³ per formula unit, formation energy -0.005 eV/atom

---

MgFe6O8F4
Space group Cm (No. 8), 38 atoms in the conventional cell
Cell: a = 6.447 Å, b = 6.410 Å, c = 11.094 Å, β = 106.67 °
Mg ×2 at 0.2020 0.5000 0.7499; neighbours 2 F at 1.88 Å, 2 O at 1.94–1.98 Å
Fe ×2 at 0.4261 0.5000 0.0539; neighbours 4 O at 1.90–1.94 Å, 2 F at 2.25 Å
Fe ×2 at 0.5590 0.5000 0.3189; neighbours 4 O at 1.94–2.07 Å, 2 F at 1.96–1.99 Å
Fe ×2 at 0.6344 0.5000 0.5909; neighbours 4 O at 1.87–1.90 Å
Fe ×2 at 0.9673 0.5000 0.1569; neighbours 4 O at 1.92–1.96 Å, 2 F at 2.15 Å
Fe ×2 at 0.8593 0.5000 0.8984; neighbours 3 O at 1.83–1.96 Å, 2 F at 1.97 Å
Fe ×2 at 0.1519 0.5000 0.4649; neighbours 3 O at 1.91 Å, 2 F at 1.91–2.04 Å
O ×4 at 0.9900 0.7967 0.1842; neighbours 3 Fe at 1.90–1.94 Å
O ×4 at 0.1092 0.7940 0.4682; neighbours 3 Fe at 1.87–2.07 Å
O ×2 at 0.7017 0.5000 0.0181; neighbours 3 Fe at 1.89–1.95 Å
O ×2 at 0.8862 0.5000 0.7270; neighbours 2 Fe at 1.87–1.96 Å, 1 Mg at 1.98 Å
O ×2 at 0.1144 0.5000 0.0252; neighbours 3 Fe at 1.83–1.96 Å
O ×2 at 0.3628 0.5000 0.6267; neighbours 2 Fe at 1.90 Å, 1 Mg at 1.94 Å
F ×4 at 0.8201 0.8047 0.8783; neighbours 1 Mg at 1.88 Å, 2 Fe at 1.97–2.25 Å
F ×2 at 0.8659 0.5000 0.3257; neighbours 3 Fe at 1.96–2.15 Å
F ×2 at 0.2501 0.5000 0.3179; neighbours 3 Fe at 1.91–2.16 Å
Volume 219.6 Å³ per formula unit, formation energy -1.966 eV/atom

---

La2Th2O7
Space group P-4m2 (No. 115), 11 atoms in the conventional cell
Cell: a = 3.957 Å, c = 11.372 Å
La ×2 at 0.0000 0.5000 0.3574; neighbours 6 O at 2.31–2.56 Å
Th ×2 at 0.0000 0.5000 0.8778; neighbours 8 O at 2.37–2.47 Å
O ×1 at 0.0000 0.0000 0.5000; neighbours 4 La at 2.56 Å
O ×2 at 0.5000 0.5000 0.7480; neighbours 2 La at 2.31 Å, 2 Th at 2.47 Å
O ×2 at 0.0000 0.0000 0.7634; neighbours 2 Th at 2.37 Å, 2 La at 2.41 Å
O ×1 at 0.5000 0.5000 0.0000; neighbours 4 Th at 2.42 Å
O ×1 at 0.0000 0.0000 0.0000; neighbours 4 Th at 2.42 Å
Volume 178.1 Å³ per formula unit, formation energy -3.946 eV/atom